Bond lengths by coordination number (computed)

bond  neighbours  average length, median (Å)  average length, middle 80% (Å)  crystals  example
Zn–F  6           2.02                        2.00–2.07                       113       Ba2Zn3F10
Cd–F  6           2.22                        2.20–2.25                       34        RbCdF3
Hg–F  6           2.30                        2.24–2.52                       68        RbHgF3


- Zn–Br: neighbours 4, average length, median 2.41 Å, average length, middle 80% 2.40–2.42 Å, crystals 23, example MgZn2H12Br6O6
- Cd–Br: neighbours 4, average length, median 2.58 Å, average length, middle 80% 2.56–2.65 Å, crystals 8, example Cs2CdBr4
- Hg–Br: neighbours 4, average length, median 2.61 Å, average length, middle 80% 2.60–2.67 Å, crystals 12, example Cs2HgBr4


bond       neighbours  average length, median (Å)  average length, middle 80% (Å)  crystals  example
Zn(II)–Br  4           2.40                        2.40–2.41                       12        ZnBr2
Cd(II)–Br  4           2.57                        2.56–2.58                       4         Cs3CdBr5
Hg(II)–Br  4           2.60                        2.59–2.61                       4         Cs2HgBr4


| bond | neighbours | average length, median (Å) | average length, middle 80% (Å) | crystals | example |
| --- | --- | --- | --- | --- | --- |
| Zn–I | 4 | 2.61 | 2.60–2.62 | 14 | Cs3ZnNI4O3 |
| Cd–I | 4 | 2.78 | 2.77–2.84 | 14 | Cs2CdI4 |
| Hg–I | 4 | 2.79 | 2.77–2.83 | 27 | HgH6NI3O |